## Relaxed crystal structures (calculated, ±0.05 eV/atom)

### MnFe2Ge
Space group Immm (No. 71), 8 atoms in the conventional cell
Cell: a = 3.257 Å, b = 3.911 Å, c = 7.845 Å
Mn ×2 at 0.5000 0.5000 0.0000; neighbours 4 Ge at 2.54 Å, 8 Fe at 2.55–2.77 Å, 2 Mn at 3.26 Å
Fe ×4 at 0.5000 0.0000 0.7494; neighbours 6 Fe at 2.54–3.26 Å, 4 Mn at 2.55–2.77 Å, 4 Ge at 2.55–2.77 Å
Ge ×2 at 0.0000 0.0000 0.0000; neighbours 4 Mn at 2.54 Å, 8 Fe at 2.55–2.77 Å
Volume 50.0 Å³ per formula unit, formation energy −0.032 eV/atom

---

### Ni4SmEuO12
Space group Cm (No. 8), 36 atoms in the conventional cell
Cell: a = 7.630 Å, b = 7.066 Å, c = 7.162 Å, β = 90.80 °
Sm ×2 at 0.0025 0.0000 0.4937; neighbours 12 O at 2.26–2.98 Å
Eu ×2 at 0.4976 0.0000 0.9952; neighbours 12 O at 2.26–3.05 Å
Ni ×4 at 0.7476 0.7493 0.7549; neighbours 6 O at 1.84–1.96 Å
Ni ×4 at 0.7475 0.7526 0.2555; neighbours 6 O at 1.85–1.95 Å
O ×2 at 0.2167 0.0000 0.8300; neighbours 2 Ni at 1.86 Å, 1 Eu at 2.43 Å, 1 Sm at 2.89 Å
O ×2 at 0.2691 0.0000 0.1926; neighbours 2 Ni at 1.85 Å, 1 Eu at 2.26 Å, 1 Sm at 2.98 Å
O ×2 at 0.7751 0.0000 0.6922; neighbours 2 Ni at 1.84 Å, 1 Sm at 2.26 Å, 1 Eu at 3.05 Å
O ×2 at 0.7191 0.0000 0.3331; neighbours 2 Ni at 1.85 Å, 1 Sm at 2.43 Å, 1 Eu at 2.93 Å
O ×4 at 0.5012 0.7860 0.7319; neighbours 2 Ni at 1.90–1.96 Å, 1 Eu at 2.42 Å, 1 Sm at 2.64 Å
O ×4 at 0.4999 0.7165 0.2320; neighbours 2 Ni at 1.91–1.95 Å, 1 Sm at 2.42 Å, 1 Eu at 2.62 Å
O ×4 at 0.2594 0.1786 0.5037; neighbours 2 Ni at 1.85–1.87 Å, 2 Sm at 2.33–2.93 Å
O ×4 at 0.7548 0.8229 0.0037; neighbours 2 Ni at 1.86–1.87 Å, 2 Eu at 2.33–2.94 Å
Volume 193.1 Å³ per formula unit, formation energy −1.183 eV/atom

---

### Na2Ca3Si3O10
Space group C2/c (No. 15), 72 atoms in the conventional cell
Cell: a = 16.270 Å, b = 5.115 Å, c = 11.290 Å, β = 93.27 °
Na ×8 at 0.4556 0.2686 0.0343; neighbours 5 O at 2.31–2.54 Å
Ca ×8 at 0.3483 0.7365 0.7926; neighbours 6 O at 2.30–2.58 Å
Ca ×4 at 0.2500 0.7500 0.5000; neighbours 6 O at 2.30–2.41 Å
Si ×4 at 0.0000 0.2048 0.2500; neighbours 4 O at 1.60–1.67 Å
Si ×8 at 0.3487 0.8120 0.1039; neighbours 4 O at 1.60–1.69 Å
O ×8 at 0.1554 0.0007 0.8905; neighbours 1 Si at 1.60 Å, 2 Ca at 2.30–2.39 Å, 1 Na at 2.36 Å
O ×8 at 0.1414 0.4393 0.5257; neighbours 1 Si at 1.62 Å, 2 Ca at 2.30–2.41 Å, 1 Na at 2.38 Å
O ×8 at 0.4576 0.4629 0.8495; neighbours 1 Si at 1.60 Å, 2 Na at 2.31 Å, 1 Ca at 2.32 Å
O ×8 at 0.0680 0.4152 0.3132; neighbours 2 Si at 1.67 Å, 1 Na at 2.54 Å, 1 Ca at 2.58 Å
O ×8 at 0.2730 0.0364 0.6625; neighbours 1 Si at 1.63 Å, 3 Ca at 2.31–2.41 Å
Volume 234.5 Å³ per formula unit, formation energy −3.196 eV/atom

---

### Ca9Si4O17F
Space group P2_1 (No. 4), 62 atoms in the conventional cell
Cell: a = 11.337 Å, b = 5.053 Å, c = 15.326 Å, β = 100.63 °
Ca ×2 at 0.1227 0.4988 0.0412; neighbours 5 O at 2.27–2.42 Å, 1 F at 2.27 Å
Ca ×2 at 0.3809 0.4887 0.9543; neighbours 1 F at 2.25 Å, 5 O at 2.28–2.42 Å
Ca ×2 at 0.1959 0.5071 0.2719; neighbours 6 O at 2.31–2.40 Å
Ca ×2 at 0.3018 0.4990 0.7254; neighbours 6 O at 2.31–2.39 Å
Ca ×2 at 0.5040 0.4961 0.3895; neighbours 6 O at 2.31–2.46 Å
Ca ×2 at 0.9963 0.5090 0.6114; neighbours 6 O at 2.30–2.45 Å
Ca ×2 at 0.2488 0.5012 0.4993; neighbours 6 O at 2.30–2.39 Å
Ca ×2 at 0.3878 0.0051 0.1757; neighbours 6 O at 2.29–2.48 Å
Ca ×2 at 0.1146 0.0049 0.8289; neighbours 1 F at 2.26 Å, 5 O at 2.31–2.45 Å
Si ×2 at 0.3175 0.9299 0.3893; neighbours 4 O at 1.62–1.65 Å
Si ×2 at 0.1812 0.0731 0.6102; neighbours 4 O at 1.62–1.65 Å
Si ×2 at 0.4288 0.9290 0.8327; neighbours 4 O at 1.62–1.64 Å
Si ×2 at 0.0694 0.0744 0.1647; neighbours 4 O at 1.62–1.65 Å
O ×2 at 0.3631 0.7970 0.3037; neighbours 1 Si at 1.64 Å, 3 Ca at 2.29–2.41 Å
O ×2 at 0.1365 0.2036 0.6967; neighbours 1 Si at 1.64 Å, 3 Ca at 2.31–2.42 Å
O ×2 at 0.4034 0.7996 0.4767; neighbours 1 Si at 1.64 Å, 3 Ca at 2.34–2.45 Å
O ×2 at 0.0948 0.2043 0.5233; neighbours 1 Si at 1.64 Å, 3 Ca at 2.35–2.45 Å
O ×2 at 0.4790 0.2998 0.0826; neighbours 1 Si at 1.64 Å, 3 Ca at 2.28–2.42 Å
O ×2 at 0.0201 0.7100 0.9202; neighbours 1 Si at 1.64 Å, 3 Ca at 2.27–2.42 Å
O ×2 at 0.5326 0.2985 0.2561; neighbours 1 Si at 1.64 Å, 3 Ca at 2.35–2.39 Å
O ×2 at 0.9702 0.7045 0.7467; neighbours 1 Si at 1.64 Å, 3 Ca at 2.36–2.41 Å
O ×2 at 0.5716 0.7495 0.1665; neighbours 1 Si at 1.62 Å, 3 Ca at 2.35–2.48 Å
O ×2 at 0.9324 0.2536 0.8386; neighbours 1 Si at 1.62 Å, 3 Ca at 2.37–2.45 Å
O ×2 at 0.2019 0.2017 0.1607; neighbours 1 Si at 1.65 Å, 3 Ca at 2.30–2.41 Å
O ×2 at 0.2978 0.7975 0.8387; neighbours 1 Si at 1.64 Å, 3 Ca at 2.31–2.42 Å
O ×2 at 0.6851 0.7036 0.3887; neighbours 1 Si at 1.65 Å, 3 Ca at 2.30–2.32 Å
O ×2 at 0.8165 0.2996 0.6127; neighbours 1 Si at 1.65 Å, 3 Ca at 2.30–2.33 Å
O ×2 at 0.3156 0.2510 0.3871; neighbours 1 Si at 1.62 Å, 3 Ca at 2.37–2.46 Å
O ×2 at 0.1829 0.7521 0.6114; neighbours 1 Si at 1.62 Å, 3 Ca at 2.36–2.45 Å
O ×2 at 0.3053 0.7218 0.0621; neighbours 3 Ca at 2.31 Å
F ×2 at 0.2054 0.2694 0.9402; neighbours 3 Ca at 2.25–2.27 Å
Volume 431.4 Å³ per formula unit, formation energy −3.399 eV/atom